Crystal structures (calculated, machine-learned potential, ±1.2 kcal/mol per atom)

HoNi4Au
Space group F-43m (No. 216), 24 atoms in the conventional cell
Cell: a = 6.905 Å
Ho ×4; neighbours 12 Ni at 2.86 Å, 4 Au at 2.99 Å
Ni ×16; neighbours 6 Ni at 2.43–2.46 Å, 3 Au at 2.86 Å, 3 Ho at 2.86 Å
Au ×4; neighbours 12 Ni at 2.86 Å, 4 Ho at 2.99 Å
Volume 82.3 Å³ per formula unit, formation energy -55 kcal/mol

HoAuPb
Space group F-43m (No. 216), 12 atoms in the conventional cell
Cell: a = 6.675 Å
Ho ×4; neighbours 4 Au at 2.89 Å, 6 Pb at 3.34 Å, 12 Ho at 4.72 Å
Pb ×4; neighbours 4 Au at 2.89 Å, 6 Ho at 3.34 Å
Au ×4; neighbours 4 Pb at 2.89 Å, 4 Ho at 2.89 Å
Volume 74.4 Å³ per formula unit, formation energy -53 kcal/mol

Ho2RuAu
Space group Fm-3m (No. 225), 16 atoms in the conventional cell
Cell: a = 6.882 Å
Ho ×8; neighbours 4 Au at 2.98 Å, 4 Ru at 2.98 Å, 6 Ho at 3.44 Å
Ru ×4; neighbours 8 Ho at 2.98 Å, 6 Au at 3.44 Å
Au ×4; neighbours 8 Ho at 2.98 Å, 6 Ru at 3.44 Å
Volume 81.5 Å³ per formula unit, formation energy -54 kcal/mol

Ho3Au3Sb4
Space group I-43d (No. 220), 40 atoms in the conventional cell
Cell: a = 9.758 Å
Ho ×12; neighbours 4 Au at 2.99 Å, 8 Sb at 3.33–3.43 Å, 8 Ho at 4.56 Å
Sb ×16; neighbours 3 Au at 2.75 Å, 6 Ho at 3.33–3.43 Å
Au ×12; neighbours 4 Sb at 2.75 Å, 4 Ho at 2.99 Å
Volume 232.3 Å³ per formula unit, formation energy -212 kcal/mol

HoAu2Si2
Space group I4/mmm (No. 139), 10 atoms in the conventional cell
Cell: a = 4.209 Å, c = 10.092 Å
Ho ×2; neighbours 8 Si at 3.19 Å, 8 Au at 3.29 Å, 4 Ho at 4.21 Å
Si ×4; neighbours 1 Si at 2.27 Å, 4 Au at 2.52 Å, 4 Ho at 3.19 Å
Au ×4; neighbours 4 Si at 2.52 Å, 4 Au at 2.98 Å, 4 Ho at 3.29 Å
Volume 89.4 Å³ per formula unit, formation energy -62 kcal/mol

Ho2Au2Sn
Space group P4/mbm (No. 127), 10 atoms in the conventional cell
Cell: a = 7.717 Å, c = 3.769 Å
Ho ×4; neighbours 6 Au at 2.90–2.99 Å, 4 Sn at 3.43 Å, 7 Ho at 3.71–4.05 Å
Sn ×2; neighbours 4 Au at 3.04 Å, 8 Ho at 3.43 Å
Au ×4; neighbours 1 Au at 2.79 Å, 6 Ho at 2.90–2.99 Å, 2 Sn at 3.04 Å
Volume 112.3 Å³ per formula unit, formation energy -101 kcal/mol

---

Crystal structures (±5 kJ/mol per atom)

### Ho2Au2Sn
Space group P4_2/mnm (No. 136), 20 atoms in the conventional cell
Cell: a = 7.761 Å, c = 7.391 Å
Ho ×4 at 0.8442 0.1558 0.5000
Ho ×4 at 0.6867 0.6867 0.5000
Sn ×4 at 0.5000 0.0000 0.2500
Au ×8 at 0.6271 0.3729 0.2821
Volume 111.3 Å³ per formula unit, formation energy -425 kJ/mol

---

### Ho2AuZn
Space group Fm-3m (No. 225), 16 atoms in the conventional cell
Cell: a = 7.053 Å
Ho ×8 at 0.2500 0.7500 0.7500
Zn ×4 at 0.0000 0.0000 0.0000
Au ×4 at 0.5000 0.0000 0.0000
Volume 87.7 Å³ per formula unit, formation energy -232 kJ/mol

---

### AuI2
Space group P4_2/mmc (No. 131), 6 atoms in the conventional cell
Cell: a = 3.913 Å, c = 15.305 Å
Au ×2 at 0.5000 0.5000 0.7500
I ×4 at 0.5000 0.0000 0.8699
Volume 117.2 Å³ per formula unit, formation energy 70 kJ/mol

---

### K2InAuI6
Space group Fm-3m (No. 225), 40 atoms in the conventional cell
Cell: a = 11.587 Å
K ×8 at 0.7500 0.7500 0.2500
In ×4 at 0.0000 0.0000 0.5000
Au ×4 at 0.5000 0.0000 0.5000
I ×24 at 0.2506 0.0000 0.5000
Volume 388.9 Å³ per formula unit, formation energy -756 kJ/mol

---

### InAuN2I8
Space group Pnma (No. 62), 48 atoms in the conventional cell
Cell: a = 8.147 Å, b = 22.773 Å, c = 10.230 Å
In ×4 at 0.0309 0.7500 0.4712
Au ×4 at 0.5000 0.5000 0.5000
I ×8 at 0.5057 0.4634 0.2638
I ×8 at 0.6086 0.5655 0.1195
I ×4 at 0.0099 0.7500 0.2135
I ×4 at 0.7632 0.7500 0.6229
I ×8 at 0.2347 0.6584 0.5541
N ×8 at 0.3195 0.3862 0.5459
Volume 474.5 Å³ per formula unit, formation energy 774 kJ/mol

---

### KAuI4
Space group P2_1/c (No. 14), 24 atoms in the conventional cell
Cell: a = 9.579 Å, b = 7.019 Å, c = 13.943 Å, β = 101.76 °
K ×4 at 0.3010 0.5640 0.8186
Au ×2 at 0.0000 0.0000 0.0000
Au ×2 at 0.5000 0.0000 0.0000
I ×4 at 0.4092 0.4363 0.3117
I ×4 at 0.6508 0.7928 0.4614
I ×4 at 0.9961 0.6586 0.3289
I ×4 at 0.8419 0.2182 0.4149
Volume 229.5 Å³ per formula unit, formation energy -335 kJ/mol